Mixtures of solids and their lowest-energy products at 0 K (computed, machine-learned potential)

TiI4 + 2 Ca = Ti + 2 CaI2   -164 ± 3 kcal/mol
9 Ta2O5 + V2O5 = 2 Ta9VO25   -7 ± 15 kcal/mol


Cr2Se3 + 2 Gd → 2 Cr + Gd2Se3   -695 ± 30 kJ/mol
PbF4 + 2 Tl → PbF2 + 2 TlF   -422 ± 13 kJ/mol
2 NdF3 + 3 Sr → 2 Nd + 3 SrF2   -297 ± 20 kJ/mol
3 PbS2 + 2 Bi → Bi2S3 + 3 PbS   -164 ± 40 kJ/mol
La2S3 + HgS: no products of lower energy found
WBr6 + LuBr3: no products of lower energy found


TiSe2 + BaSe = BaTiSe3   -0.15 ± 0.15 eV
MoS2 + Pb: no products of lower energy found
3 PbCl2 + 2 Al = 3 Pb + 2 AlCl3   -3.58 ± 0.2 eV
IrF3 + In = Ir + InF3   -5.36 ± 0.1 eV
NdF3 + SbF3: no products of lower energy found
LiI + Hg: no products of lower energy found
HfTe2 + 2 Ru = HfRu + RuTe2   -0.03 ± 0.19 eV
3 OsO2 + 4 Ga = 3 Os + 2 Ga2O3   -13.92 ± 0.3 eV


HfSe2 + Cr: no products of lower energy found
HoBr3 + Ac -> Ho + AcBr3   -134 ± 10 kJ/mol
7 EuBr3 + 3 Ta -> 7 EuBr2 + Ta3Br7   -736 ± 60 kJ/mol
GeI4 + 3 Co -> CoGe + 2 CoI2   -57 ± 15 kJ/mol
PtS2 + Lu2S3: no products of lower energy found
AsF3 + LuF3: no products of lower energy found
2 In2O3 + 12 Na -> 3 NaIn + 2 Na2O + Na5InO4   -652 ± 40 kJ/mol
NdF3 + Fe: no products of lower energy found